## Relaxed crystal structures (calculated, ±5 kJ/mol per atom)

Cs2K2TeO5
Space group P4_2/mnm (No. 136), 40 atoms in the conventional cell
Cell: a = 9.090 Å, c = 9.572 Å
Cs ×4 at 0.1659 0.1659 0.5000
Cs ×4 at 0.0000 0.5000 0.7500
K ×8 at 0.6240 0.6240 0.7170
Te ×4 at 0.6912 0.3088 0.5000
O ×8 at 0.9991 0.2691 0.0000
O ×8 at 0.6786 0.3214 0.7001
O ×4 at 0.6639 0.6639 0.0000
Volume 197.7 Å³ per formula unit, formation energy -1627 kJ/mol

---

CsK4TlO4
Space group Pbca (No. 61), 80 atoms in the conventional cell
Cell: a = 6.794 Å, b = 21.306 Å, c = 11.866 Å
Cs ×8 at 0.9159 0.4990 0.6585
K ×8 at 0.9122 0.7500 0.5820
K ×8 at 0.4090 0.6749 0.1714
K ×8 at 0.4091 0.0665 0.0596
K ×8 at 0.9072 0.3573 0.1993
Tl ×8 at 0.3062 0.3725 0.0370
O ×8 at 0.8356 0.5495 0.8799
O ×8 at 0.7153 0.2120 0.8727
O ×8 at 0.2151 0.1330 0.3621
O ×8 at 0.8769 0.8764 0.0439
Volume 214.7 Å³ per formula unit, formation energy -1274 kJ/mol

---

Cs5K3Pb18
Space group P-1 (No. 2), 52 atoms in the conventional cell
Cell: a = 9.725 Å, b = 14.998 Å, c = 15.166 Å, α = 104.58 °, β = 98.42 °, γ = 99.13 °
Cs ×2 at 0.3047 0.5551 0.5101
Cs ×2 at 0.9516 0.2352 0.1444
Cs ×2 at 0.6316 0.2414 0.9436
Cs ×2 at 0.2359 0.9696 0.4920
Cs ×2 at 0.8401 0.9367 0.1487
K ×2 at 0.5955 0.5506 0.8840
K ×2 at 0.0834 0.2728 0.4444
K ×2 at 0.5167 0.2478 0.6724
Pb ×2 at 0.5627 0.0882 0.1134
Pb ×2 at 0.2798 0.8329 0.6782
Pb ×2 at 0.7322 0.5897 0.3123
Pb ×2 at 0.0206 0.5131 0.6983
Pb ×2 at 0.3138 0.2028 0.1068
Pb ×2 at 0.3870 0.6909 0.7753
Pb ×2 at 0.8791 0.1937 0.7663
Pb ×2 at 0.1307 0.1969 0.6591
Pb ×2 at 0.1952 0.1019 0.2843
Pb ×2 at 0.6930 0.6762 0.1487
Pb ×2 at 0.1874 0.5137 0.8896
Pb ×2 at 0.6562 0.6867 0.6865
Pb ×2 at 0.1135 0.6988 0.3824
Pb ×2 at 0.5387 0.0052 0.7234
Pb ×2 at 0.0527 0.3392 0.9499
Pb ×2 at 0.2491 0.9926 0.0989
Pb ×2 at 0.8529 0.4147 0.8209
Pb ×2 at 0.5253 0.8117 0.5722
Volume 1036.6 Å³ per formula unit, formation energy -564 kJ/mol

---

Cs2RbK
Space group Fm-3m (No. 225), 16 atoms in the conventional cell
Cell: a = 11.316 Å
Cs ×8 at 0.2500 0.7500 0.2500
K ×4 at 0.5000 0.5000 0.5000
Rb ×4 at 0.5000 0.0000 0.5000
Volume 362.2 Å³ per formula unit, formation energy 2 kJ/mol